Relaxed crystal structure (calculated, machine-learned potential, ±0.7 kcal/mol per atom)

Li7Mn5O12
Space group C2 (No. 5), 48 atoms in the conventional cell
Cell: a = 5.019 Å, b = 8.667 Å, c = 9.507 Å, β = 100.47 °
Li ×2; neighbours 6 O at 2.01–2.17 Å
Li ×4; neighbours 6 O at 1.97–2.25 Å
Li ×4; neighbours 6 O at 1.96–2.29 Å
Li ×2; neighbours 6 O at 2.03–2.16 Å
Li ×2; neighbours 6 O at 2.02–2.12 Å
Mn ×2; neighbours 6 O at 1.88–2.07 Å
Mn ×4; neighbours 6 O at 1.86–2.35 Å
Mn ×2; neighbours 6 O at 1.90–1.93 Å
Mn ×2; neighbours 6 O at 1.87–1.98 Å
O ×4; neighbours 2 Mn at 1.88–1.92 Å, 4 Li at 2.03–2.12 Å
O ×4; neighbours 3 Mn at 1.93–2.07 Å, 3 Li at 2.16–2.18 Å
O ×4; neighbours 2 Mn at 1.87–2.09 Å, 4 Li at 1.96–2.02 Å
O ×4; neighbours 3 Mn at 1.88–2.35 Å, 3 Li at 2.03–2.29 Å
O ×4; neighbours 2 Mn at 1.86–1.98 Å, 4 Li at 1.97–2.17 Å
O ×4; neighbours 3 Mn at 1.91–2.06 Å, 3 Li at 2.09–2.25 Å
Volume 203.4 Å³ per formula unit, formation energy -1207 kcal/mol